## Crystal structures (computed, from a machine-learned potential, ±0.03 eV per atom)

### Li7Co5O12
Space group C2/c (No. 15), 96 atoms in the conventional cell
Cell: a = 9.422 Å, b = 8.396 Å, c = 9.697 Å, β = 99.87 °
Li ×4 at 0.5000 0.4977 0.2500; neighbours 6 O at 1.99–2.04 Å
Li ×8 at 0.7568 0.9980 0.3689; neighbours 6 O at 1.98–2.17 Å
Li ×8 at 0.2486 0.1663 0.3734; neighbours 6 O at 1.99–2.10 Å
Li ×8 at 0.2453 0.1631 0.8724; neighbours 6 O at 2.01–2.13 Å
Co ×4 at 0.5000 0.0000 0.5000; neighbours 6 O at 1.91 Å
Co ×8 at 0.5000 0.3358 0.5021; neighbours 6 O at 1.85–1.92 Å
Co ×4 at 0.5000 0.8305 0.7500; neighbours 6 O at 1.88–1.92 Å
Co ×4 at 0.5000 0.1684 0.7500; neighbours 6 O at 1.87–1.92 Å
O ×8 at 0.3908 0.0002 0.3154; neighbours 3 Co at 1.91–1.92 Å, 3 Li at 2.07 Å
O ×8 at 0.3862 0.5024 0.0523; neighbours 2 Co at 1.85–1.89 Å, 4 Li at 1.98–2.08 Å
O ×8 at 0.8879 0.1781 0.3217; neighbours 2 Co at 1.85–1.87 Å, 4 Li at 2.01–2.10 Å
O ×8 at 0.8870 0.1760 0.8204; neighbours 2 Co at 1.88–1.90 Å, 4 Li at 1.99–2.06 Å
O ×8 at 0.3922 0.1682 0.0649; neighbours 3 Co at 1.91 Å, 3 Li at 2.08–2.17 Å
O ×8 at 0.3907 0.1665 0.5659; neighbours 3 Co at 1.90–1.92 Å, 3 Li at 2.07–2.13 Å
Volume 188.9 Å³ per formula unit, formation energy -41.77 eV per formula unit

### CrFeP2O8
Space group P2_1/m (No. 11), 24 atoms in the conventional cell
Cell: a = 4.714 Å, b = 5.667 Å, c = 9.728 Å, β = 91.06 °
Cr ×2 at 0.5487 0.7500 0.7726; neighbours 6 O at 1.92–2.04 Å
Fe ×2 at 0.0533 0.2500 0.7302; neighbours 6 O at 1.90–2.12 Å
P ×2 at 0.6140 0.2500 0.9133; neighbours 4 O at 1.50–1.57 Å
P ×2 at 0.1060 0.7500 0.5920; neighbours 4 O at 1.50–1.57 Å
O ×2 at 0.3182 0.7500 0.9349; neighbours 1 P at 1.50 Å, 1 Cr at 1.93 Å
O ×2 at 0.2976 0.2500 0.8874; neighbours 1 P at 1.51 Å, 1 Fe at 1.90 Å
O ×4 at 0.7592 0.0396 0.8371; neighbours 1 P at 1.57 Å, 1 Cr at 2.01 Å, 1 Fe at 2.12 Å
O ×4 at 0.2632 0.9577 0.6685; neighbours 1 P at 1.57 Å, 1 Fe at 2.03 Å, 1 Cr at 2.04 Å
O ×2 at 0.7925 0.7500 0.6168; neighbours 1 P at 1.50 Å, 1 Cr at 1.92 Å
O ×2 at 0.8366 0.2500 0.5598; neighbours 1 P at 1.51 Å, 1 Fe at 1.93 Å
Volume 129.9 Å³ per formula unit, formation energy -27.95 eV per formula unit

### Tl5Ba3Sr5Cu3O19
Space group Pm (No. 6), 35 atoms in the conventional cell
Cell: a = 9.215 Å, b = 3.710 Å, c = 15.816 Å, β = 106.93 °
Ba ×1 at 0.1413 0.5000 0.8717; neighbours 9 O at 2.71–2.85 Å
Ba ×1 at 0.8541 0.5000 0.1267; neighbours 9 O at 2.67–2.87 Å
Ba ×1 at 0.2715 0.5000 0.1263; neighbours 9 O at 2.68–2.88 Å
Sr ×1 at 0.7336 0.5000 0.8722; neighbours 9 O at 2.56–2.78 Å
Sr ×1 at 0.0240 0.5000 0.6286; neighbours 8 O at 2.59–2.72 Å
Sr ×1 at 0.9761 0.5000 0.3728; neighbours 8 O at 2.57–2.72 Å
Sr ×1 at 0.3957 0.5000 0.3728; neighbours 8 O at 2.57–2.72 Å
Sr ×1 at 0.6035 0.5000 0.6285; neighbours 8 O at 2.57–2.69 Å
Tl ×1 at 0.3881 0.0000 0.7669; neighbours 6 O at 2.04–3.11 Å
Tl ×1 at 0.6159 0.0000 0.2324; neighbours 4 O at 2.06–2.35 Å
Tl ×1 at 0.2616 0.0000 0.5248; neighbours 5 O at 2.15–2.33 Å
Tl ×1 at 0.7376 0.0000 0.4768; neighbours 5 O at 2.15–2.34 Å
Tl ×1 at 0.5005 0.0000 0.9920; neighbours 6 O at 1.99–2.87 Å
Cu ×1 at 0.8660 0.0000 0.7463; neighbours 4 O at 1.86–1.93 Å
Cu ×1 at 0.1264 0.0000 0.2541; neighbours 4 O at 1.86–1.94 Å
Cu ×1 at 0.9927 0.0000 0.9990; neighbours 4 O at 1.86–1.94 Å
O ×1 at 0.2868 0.0000 0.9973; neighbours 1 Tl at 1.99 Å, 4 Ba at 2.76–2.79 Å
O ×1 at 0.7164 0.0000 0.9909; neighbours 1 Tl at 1.99 Å, 2 Sr at 2.68 Å, 2 Ba at 2.84 Å
O ×1 at 0.1567 0.0000 0.7381; neighbours 1 Tl at 2.05 Å, 2 Sr at 2.59 Å, 2 Ba at 2.85 Å
O ×1 at 0.8488 0.0000 0.2644; neighbours 1 Tl at 2.06 Å, 2 Sr at 2.57 Å, 2 Ba at 2.87 Å
O ×1 at 0.4149 0.0000 0.2643; neighbours 1 Tl at 2.06 Å, 2 Sr at 2.57 Å, 2 Ba at 2.88 Å
O ×1 at 0.5942 0.0000 0.7430; neighbours 1 Tl at 2.04 Å, 4 Sr at 2.61–2.78 Å
O ×1 at 0.8669 0.5000 0.7427; neighbours 2 Cu at 1.86 Å, 3 Sr at 2.57–2.68 Å, 1 Ba at 2.75 Å
O ×1 at 0.1290 0.5000 0.2590; neighbours 2 Cu at 1.86 Å, 2 Sr at 2.59 Å, 2 Ba at 2.78 Å
O ×1 at 0.4434 0.5000 0.8668; neighbours 4 Tl at 2.39–2.65 Å, 1 Sr at 2.65 Å, 1 Ba at 2.81 Å
O ×1 at 0.5691 0.5000 0.1367; neighbours 4 Tl at 2.35–2.87 Å, 2 Ba at 2.68–2.70 Å
O ×1 at 0.9247 0.0000 0.8712; neighbours 2 Cu at 1.89–1.93 Å, 2 Sr at 2.56 Å, 2 Ba at 2.72 Å
O ×1 at 0.0626 0.0000 0.1274; neighbours 2 Cu at 1.92–1.94 Å, 4 Ba at 2.67 Å
O ×1 at 0.0012 0.0000 0.5018; neighbours 2 Tl at 2.32–2.34 Å, 4 Sr at 2.69–2.72 Å
O ×1 at 0.5001 0.0000 0.5021; neighbours 2 Tl at 2.33 Å, 4 Sr at 2.69–2.72 Å
O ×1 at 0.8098 0.0000 0.6189; neighbours 1 Cu at 1.93 Å, 1 Tl at 2.15 Å, 4 Sr at 2.68 Å
O ×1 at 0.1911 0.0000 0.3826; neighbours 1 Cu at 1.94 Å, 1 Tl at 2.15 Å, 4 Sr at 2.68 Å
O ×1 at 0.3018 0.5000 0.6016; neighbours 4 Tl at 2.19–3.11 Å, 2 Sr at 2.69–2.72 Å
O ×1 at 0.7008 0.5000 0.4023; neighbours 2 Tl at 2.17 Å, 2 Sr at 2.71 Å
O ×1 at 0.9934 0.5000 0.9969; neighbours 2 Cu at 1.86 Å, 1 Sr at 2.62 Å, 3 Ba at 2.71–2.78 Å
Volume 517.2 Å³ per formula unit, formation energy -66.54 eV per formula unit